## Crystal structures (computed, machine-learned potential, ±5 kJ/mol per atom)

### NaNiN
Space group Pnma (No. 62), 12 atoms in the conventional cell
Cell: a = 8.635 Å, b = 3.459 Å, c = 5.806 Å
Na ×4 at 0.1674 0.7500 0.0594; neighbours 4 N at 2.45–2.87 Å
Ni ×4 at 0.0425 0.7500 0.6186; neighbours 3 N at 1.80–2.04 Å, 2 Ni at 2.33 Å
N ×4 at 0.4363 0.7500 0.1960; neighbours 3 Ni at 1.80–2.04 Å, 4 Na at 2.45–2.87 Å
Volume 43.4 Å³ per formula unit, formation energy 18 kJ/mol

### Bi2Sb2Te3
Space group R-3m (No. 166), 21 atoms in the conventional cell
Cell: a = 4.332 Å, c = 42.107 Å
Bi ×6 at 0.6667 0.3333 0.1870; neighbours 3 Bi at 3.03 Å
Sb ×6 at 0.6667 0.3333 0.0456; neighbours 6 Te at 3.01–3.15 Å
Te ×6 at 0.3333 0.6667 0.2481; neighbours 3 Sb at 3.01 Å
Te ×3 at 0.0000 0.0000 0.0000; neighbours 6 Sb at 3.15 Å
Volume 228.1 Å³ per formula unit, formation energy -59 kJ/mol

## Crystal structures (±1.2 kcal/mol per atom)

Re2P
Space group Pnma (No. 62), 12 atoms in the conventional cell
Cell: a = 5.529 Å, b = 2.936 Å, c = 10.010 Å
Re ×4 at 0.1474 0.7500 0.2142
Re ×4 at 0.3253 0.2500 0.4354
P ×4 at 0.9019 0.2500 0.3988
Volume 40.6 Å³ per formula unit, formation energy -20 kcal/mol

Ba4B10Cl2O19
Space group Pnn2 (No. 34), 70 atoms in the conventional cell
Cell: a = 11.545 Å, b = 11.653 Å, c = 6.649 Å
Ba ×4 at 0.7312 0.4782 0.3774
Ba ×4 at 0.5449 0.2433 0.0307
B ×4 at 0.7715 0.5428 0.8440
B ×4 at 0.4904 0.2484 0.5084
B ×4 at 0.7981 0.3192 0.8788
B ×4 at 0.8149 0.2285 0.2251
B ×4 at 0.7159 0.2118 0.5593
Cl ×2 at 0.0000 0.5000 0.3842
Cl ×2 at 0.5000 0.5000 0.1413
O ×2 at 0.5000 0.5000 0.5670
O ×4 at 0.4245 0.2015 0.3589
O ×4 at 0.7906 0.5845 0.0316
O ×4 at 0.4400 0.2888 0.6803
O ×4 at 0.7668 0.3171 0.0931
O ×4 at 0.7492 0.6200 0.6894
O ×4 at 0.6064 0.2643 0.4728
O ×4 at 0.7309 0.2300 0.7731
O ×4 at 0.7712 0.4308 0.7872
O ×4 at 0.8093 0.2600 0.4372
Volume 447.3 Å³ per formula unit, formation energy -2292 kcal/mol

Na3ZnNbSiP2O12
Space group Cc (No. 9), 80 atoms in the conventional cell
Cell: a = 15.198 Å, b = 8.813 Å, c = 8.830 Å, β = 124.07 °
Na ×4 at 0.2489 0.7673 0.4789
Na ×4 at 0.4984 0.8691 0.7322
Na ×4 at 0.8272 0.0605 0.8998
Nb ×4 at 0.6045 0.7437 0.1483
Zn ×4 at 0.3915 0.7708 0.3403
Si ×4 at 0.3540 0.1101 0.4482
P ×4 at 0.4966 0.5308 0.7821
P ×4 at 0.6456 0.0994 0.0476
O ×4 at 0.3507 0.9303 0.4493
O ×4 at 0.6535 0.9217 0.0529
O ×4 at 0.5543 0.4205 0.7192
O ×4 at 0.4537 0.4397 0.8689
O ×4 at 0.7408 0.1573 0.2241
O ×4 at 0.2517 0.1842 0.2550
O ×4 at 0.6429 0.1381 0.8683
O ×4 at 0.3539 0.1974 0.6020
O ×4 at 0.5438 0.1493 0.0211
O ×4 at 0.4660 0.1732 0.4706
O ×4 at 0.4140 0.6253 0.6236
O ×4 at 0.5879 0.6351 0.9274
Volume 244.9 Å³ per formula unit, formation energy -1181 kcal/mol

Ca3Bi2Si4O14
Space group Cc (No. 9), 92 atoms in the conventional cell
Cell: a = 16.709 Å, b = 7.768 Å, c = 11.413 Å, β = 121.35 °
Ca ×4 at 0.7609 0.9735 0.9974
Ca ×4 at 0.7384 0.4876 0.5032
Ca ×4 at 0.5109 0.8207 0.7664
Si ×4 at 0.6962 0.2229 0.7115
Si ×4 at 0.1279 0.6186 0.0909
Si ×4 at 0.8045 0.7263 0.7921
Si ×4 at 0.8756 0.3840 0.9188
Bi ×4 at 0.4993 0.3013 0.7514
Bi ×4 at 0.4996 0.5035 0.9960
O ×4 at 0.4433 0.2410 0.3964
O ×4 at 0.5721 0.4710 0.3598
O ×4 at 0.4044 0.9527 0.0683
O ×4 at 0.3764 0.6264 0.3029
O ×4 at 0.7157 0.7401 0.6281
O ×4 at 0.1009 0.1794 0.1764
O ×4 at 0.2732 0.2173 0.3708
O ×4 at 0.3492 0.9651 0.3009
O ×4 at 0.4146 0.4644 0.5892
O ×4 at 0.7677 0.7330 0.8949
O ×4 at 0.6785 0.0175 0.7240
O ×4 at 0.7345 0.2517 0.6124
O ×4 at 0.6075 0.0288 0.9509
O ×4 at 0.5462 0.2126 0.0977
Volume 316.3 Å³ per formula unit, formation energy -1483 kcal/mol